## Relaxed crystal structures (computed, from a machine-learned potential, ±1.2 kcal/mol per atom)

NaSmS2
Space group R-3m (No. 166), 12 atoms in the conventional cell
Cell: a = 4.040 Å, c = 19.697 Å
Na ×3 at 0.3333 0.6667 0.1667; neighbours 6 S at 2.92 Å
Sm ×3 at 0.6667 0.3333 0.3333; neighbours 6 S at 2.79 Å
S ×6 at 0.6667 0.3333 0.0776; neighbours 3 Sm at 2.79 Å, 3 Na at 2.92 Å
Volume 92.8 Å³ per formula unit, formation energy -193 kcal/mol
Same arrangement of atoms: HfZrN2, TiVN2, ZrNbN2, LiRhO2

Y4W13Si2Sb2O28
Space group P1 (No. 1), 49 atoms in the conventional cell
Cell: a = 6.296 Å, b = 8.800 Å, c = 12.466 Å, α = 85.64 °, β = 75.98 °, γ = 75.39 °
Y ×1 at 0.3179 0.6657 0.5732; neighbours 6 O at 2.24–2.38 Å, 1 Sb at 3.19 Å
Y ×1 at 0.1182 0.3279 0.5818; neighbours 6 O at 2.24–2.41 Å, 1 Sb at 3.42 Å
Y ×1 at 0.7087 0.3162 0.4235; neighbours 6 O at 2.27–2.49 Å, 1 Sb at 3.38 Å
Y ×1 at 0.8996 0.6819 0.4176; neighbours 6 O at 2.28–2.40 Å, 1 Sb at 3.31 Å
Si ×1 at 0.5865 0.2862 0.0047; neighbours 4 O at 1.58–1.67 Å
Si ×1 at 0.4225 0.7154 0.9972; neighbours 4 O at 1.59–1.67 Å
Sb ×1 at 0.0781 0.9769 0.7124; neighbours 5 W at 2.68–3.66 Å, 2 Y at 3.19–3.42 Å
Sb ×1 at 0.9246 0.9994 0.2588; neighbours 5 W at 2.63–3.57 Å, 2 Y at 3.31–3.38 Å
W ×1 at 0.5787 0.6365 0.2550; neighbours 5 O at 1.96–2.76 Å, 1 W at 2.39 Å
W ×1 at 0.0405 0.3664 0.8481; neighbours 3 O at 1.95–2.22 Å, 3 W at 2.42–2.88 Å
W ×1 at 0.1858 0.3663 0.2647; neighbours 5 O at 1.94–2.72 Å, 2 W at 2.42–2.90 Å
W ×1 at 0.4241 0.3650 0.7515; neighbours 5 O at 1.94–2.79 Å, 1 W at 2.42 Å
W ×1 at 0.9534 0.6375 0.1557; neighbours 3 O at 1.98–2.21 Å, 3 W at 2.39–2.90 Å, 1 Sb at 3.47 Å
W ×1 at 0.4914 0.0011 0.6046; neighbours 4 O at 1.98–2.09 Å, 2 W at 2.56–2.70 Å, 1 Sb at 2.68 Å
W ×1 at 0.1010 0.6599 0.8425; neighbours 3 O at 1.90–2.23 Å, 2 W at 2.43–2.70 Å, 1 Sb at 3.11 Å
W ×1 at 0.9805 0.0008 0.0298; neighbours 6 O at 2.02–2.17 Å, 1 W at 2.70 Å, 1 Sb at 2.79 Å
W ×1 at 0.3755 0.0387 0.8144; neighbours 4 O at 1.97–2.15 Å, 1 W at 2.56 Å, 1 Sb at 2.68 Å
W ×1 at 0.9109 0.3424 0.1651; neighbours 3 O at 1.88–2.30 Å, 2 W at 2.42–2.67 Å, 1 Sb at 3.14 Å
W ×1 at 0.8140 0.6451 0.7463; neighbours 5 O at 1.94–2.73 Å, 2 W at 2.43–2.88 Å, 1 Sb at 3.66 Å
W ×1 at 0.5736 0.0340 0.1718; neighbours 5 O at 2.03–2.24 Å, 1 Sb at 2.63 Å, 1 W at 2.70 Å
W ×1 at 0.2955 0.9952 0.4350; neighbours 6 O at 1.87–2.15 Å, 1 W at 2.70 Å, 2 Sb at 3.40–3.57 Å
O ×1 at 0.8512 0.4101 0.7415; neighbours 3 W at 1.95–2.79 Å, 1 Y at 2.30 Å
O ×1 at 0.4343 0.4040 0.5876; neighbours 1 W at 2.03 Å, 3 Y at 2.24–2.37 Å
O ×1 at 0.7811 0.3749 0.0052; neighbours 1 Si at 1.61 Å, 2 W at 2.22–2.30 Å
O ×1 at 0.6663 0.0897 0.0063; neighbours 1 Si at 1.67 Å, 2 W at 2.02–2.06 Å
O ×1 at 0.5891 0.5814 0.4151; neighbours 1 W at 2.03 Å, 3 Y at 2.27–2.35 Å
O ×1 at 0.1593 0.5915 0.2581; neighbours 3 W at 1.94–2.76 Å, 1 Y at 2.30 Å
O ×1 at 0.0198 0.1337 0.4936; neighbours 1 W at 1.87 Å, 2 Y at 2.38–2.49 Å
O ×1 at 0.1452 0.8292 0.4561; neighbours 1 W at 1.90 Å, 2 Y at 2.25–2.40 Å
O ×1 at 0.3388 0.9051 0.9648; neighbours 1 Si at 1.67 Å, 2 W at 2.13–2.17 Å
O ×1 at 0.9816 0.8631 0.9049; neighbours 2 W at 1.90–2.04 Å
O ×1 at 0.4975 0.3272 0.8954; neighbours 1 Si at 1.58 Å, 1 W at 1.94 Å
O ×1 at 0.4057 0.5918 0.7445; neighbours 3 W at 1.97–2.73 Å, 1 Y at 2.34 Å
O ×1 at 0.5537 0.8378 0.4926; neighbours 2 W at 1.98–2.09 Å, 2 Y at 2.28–2.38 Å
O ×1 at 0.0758 0.1463 0.9010; neighbours 3 W at 1.97–2.05 Å
O ×1 at 0.6234 0.6505 0.8940; neighbours 1 Si at 1.59 Å, 1 W at 1.94 Å
O ×1 at 0.2150 0.6310 0.0007; neighbours 1 Si at 1.65 Å, 2 W at 2.21–2.23 Å
O ×1 at 0.7934 0.8408 0.0952; neighbours 3 W at 2.01–2.06 Å
O ×1 at 0.1044 0.1691 0.0836; neighbours 2 W at 1.88–2.06 Å
O ×1 at 0.4570 0.1574 0.4788; neighbours 2 W at 2.02–2.12 Å, 2 Y at 2.32–2.41 Å
O ×1 at 0.5720 0.1497 0.6984; neighbours 3 W at 1.97–2.05 Å
O ×1 at 0.4789 0.8656 0.2882; neighbours 3 W at 2.00–2.15 Å
O ×1 at 0.4307 0.2855 0.1294; neighbours 1 Si at 1.63 Å, 2 W at 2.02–2.24 Å
O ×1 at 0.3281 0.1432 0.3018; neighbours 3 W at 2.01–2.05 Å
O ×1 at 0.0276 0.4097 0.4206; neighbours 1 W at 1.98 Å, 3 Y at 2.24–2.35 Å
O ×1 at 0.4787 0.6866 0.1168; neighbours 1 Si at 1.60 Å, 1 W at 1.96 Å
O ×1 at 0.6366 0.8567 0.7224; neighbours 3 W at 1.96–2.15 Å
O ×1 at 0.6014 0.4051 0.2639; neighbours 3 W at 2.00–2.72 Å, 1 Y at 2.27 Å
O ×1 at 0.9726 0.6044 0.5860; neighbours 1 W at 2.02 Å, 3 Y at 2.28–2.37 Å
Volume 648.4 Å³ per formula unit, formation energy -2144 kcal/mol

KZn2Ru2C4Cl2O24
Space group P1 (No. 1), 70 atoms in the conventional cell
Cell: a = 10.135 Å, b = 10.854 Å, c = 10.940 Å, α = 86.53 °, β = 81.46 °, γ = 79.82 °
K: neighbours 5 to 6 O at 2.69–3.36 Å, 2 to 3 Cl at 3.05–3.31 Å
Zn: neighbours 4 to 5 O at 1.88–2.19 Å
Ru: neighbours 4 O at 1.93–2.06 Å, 1 Ru at 2.29 Å, 1 Cl at 2.31–2.36 Å
C: neighbours 3 O at 1.24–1.32 Å
Cl: neighbours 1 Ru at 2.31–2.36 Å, 1 to 2 K at 3.05–3.31 Å
O: neighbours 0 to 1 C at 1.24–1.32 Å, 0 to 1 Ru at 1.93–2.06 Å, 0 to 1 K at 2.69–3.36 Å, 0 to 2 Zn at 1.88–2.19 Å, 0 to 1 O at 1.20–1.35 Å
Volume 585.3 Å³ per formula unit, formation energy -607 kcal/mol

EuCuGa3
Space group I-4m2 (No. 119), 10 atoms in the conventional cell
Cell: a = 4.205 Å, c = 10.650 Å
Eu ×2 at 0.0000 0.5000 0.2500; neighbours 12 Ga at 3.23–3.39 Å, 4 Cu at 3.39 Å, 4 Eu at 4.21 Å
Ga ×4 at 0.5000 0.0000 0.3680; neighbours 3 Ga at 2.51–2.53 Å, 2 Cu at 2.53 Å, 4 Eu at 3.23 Å
Ga ×2 at 0.0000 0.0000 0.5000; neighbours 4 Ga at 2.53 Å, 4 Cu at 2.97 Å, 4 Eu at 3.39 Å
Cu ×2 at 0.5000 0.5000 0.5000; neighbours 8 Ga at 2.53–2.97 Å, 4 Eu at 3.39 Å
Volume 94.2 Å³ per formula unit, formation energy -54 kcal/mol
Same arrangement of atoms: SmCuGa3, EuAgGa3, PrPtGa3, TbNiGa3


## Relaxed crystal structure (±0.7 kcal/mol per atom)

### Ag2BiSbTe4
Space group C2 (No. 5), 16 atoms in the conventional cell
Cell: a = 8.646 Å, b = 8.717 Å, c = 7.428 Å, β = 125.44 °
Ag ×2 at 0.5000 0.9772 0.0000; neighbours 6 Te at 2.90–3.25 Å
Ag ×2 at 0.5000 0.7317 0.5000; neighbours 6 Te at 2.91–3.26 Å
Bi ×2 at 0.5000 0.4941 0.0000; neighbours 6 Te at 2.95–3.19 Å
Sb ×2 at 0.5000 0.2393 0.5000; neighbours 6 Te at 2.83–3.32 Å
Te ×4 at 0.2484 0.7594 0.0048; neighbours 3 Ag at 2.90–3.25 Å, 2 Bi at 2.95–3.19 Å, 1 Sb at 3.06 Å
Te ×4 at 0.7329 0.0195 0.4837; neighbours 2 Sb at 2.83–3.32 Å, 3 Ag at 2.91–3.26 Å, 1 Bi at 3.13 Å
Volume 228.0 Å³ per formula unit, formation energy -16 kcal/mol